Relaxed crystal structure (calculated, ±0.03 eV/atom)

MgSbAsO5
Space group P2_12_12_1 (No. 19), 32 atoms in the conventional cell
Cell: a = 6.580 Å, b = 8.078 Å, c = 8.816 Å
Mg ×4 at 0.1456 0.7988 0.0445
Sb ×4 at 0.0472 0.4737 0.8225
As ×4 at 0.5654 0.3186 0.8769
O ×4 at 0.7879 0.3487 0.7777
O ×4 at 0.3876 0.2666 0.7546
O ×4 at 0.6117 0.1550 0.9901
O ×4 at 0.5130 0.4878 0.9761
O ×4 at 0.9421 0.6573 0.9399
Volume 117.2 Å³ per formula unit, formation energy -1.871 eV/atom